## Crystal structures of CaAl2Si4O14 (computed, ±3 kcal/mol)

A) P1, 334.5 Å³ per formula unit, relative energy 0.0 kcal/mol; a = 7.313 Å, b = 9.876 Å, c = 9.881 Å, α = 82.9 °, β = 75.8 °, γ = 75.8 °
   Ca: 5 to 6 O at 2.26–2.64 Å
   Al: 4 O at 1.71–1.79 Å
   Si: 4 O at 1.58–1.64 Å
   O: 0 to 2 Si at 1.58–1.64 Å, 0 to 1 Al at 1.71–1.79 Å, 0 to 1 Ca at 2.26–2.64 Å, 0 to 1 O at 1.20 Å

B) C2/c, 315.4 Å³ per formula unit, relative energy 46.8 kcal/mol; a = 19.341 Å, b = 13.478 Å, c = 13.495 Å, β = 134.2 °
   Ca: 7 O at 2.32–2.78 Å
   Al: 4 O at 1.70–1.79 Å
   Si: 4 O at 1.57–1.65 Å
   O: 0 to 2 Si at 1.57–1.65 Å, 0 to 1 Al at 1.70–1.79 Å, 0 to 1 Ca at 2.32–2.78 Å

C) C2/m, 333.7 Å³ per formula unit, relative energy 55.9 kcal/mol; a = 14.813 Å, b = 13.076 Å, c = 7.273 Å, β = 108.7 °
   Ca: 6 O at 2.28–2.64 Å
   Al: 4 O at 1.71–1.79 Å
   Si: 4 O at 1.58–1.64 Å
   O: 0 to 2 Si at 1.58–1.64 Å, 0 to 1 Al at 1.71–1.79 Å, 0 to 1 Ca at 2.28–2.64 Å


## Crystal structures of CaAl2O4 (±1.1 kcal/mol)

A) P6_3, 88.6 Å³ per formula unit, relative energy 3.9 kcal/mol; a = 8.725 Å, c = 8.060 Å
   Ca: 6 to 9 O at 2.28–2.96 Å
   Al: 4 O at 1.74–1.76 Å
   O: 2 Al at 1.74–1.76 Å, 1 to 2 Ca at 2.28–2.96 Å
B) P2_1/c, 86.8 Å³ per formula unit, relative energy 2.3 kcal/mol; a = 7.923 Å, b = 8.585 Å, c = 10.243 Å, β = 94.9 °
   Ca: 7 O at 2.29–3.11 Å
   Al: 4 O at 1.74–1.77 Å
   O: 2 Al at 1.74–1.77 Å, 1 to 2 Ca at 2.29–3.11 Å
C) P2_1/m, 71.6 Å³ per formula unit, relative energy 0.0 kcal/mol; a = 5.541 Å, b = 3.751 Å, c = 7.029 Å, β = 101.4 °
   Ca: 7 O at 2.33–2.46 Å
   Al: 6 O at 1.87–1.99 Å
   O: 2 to 4 Al at 1.87–1.99 Å, 0 to 3 Ca at 2.33–2.46 Å


## Crystal structures of Ca3CoAl4O10 (±3 kcal/mol)

a) Pca2_1, 233.0 Å³ per formula unit, relative energy 67.2 kcal/mol
   Ca: 5 to 7 O at 2.18–2.86 Å
   Al: 4 to 5 O at 1.72–1.95 Å
   Co: 4 O at 1.90–2.07 Å
   O: 1 to 2 Al at 1.72–1.95 Å, 1 to 3 Ca at 2.18–2.86 Å, 0 to 1 Co at 1.90–2.07 Å
b) Pca2_1, 228.0 Å³ per formula unit, relative energy 0.0 kcal/mol
   Ca: 6 to 8 O at 2.31–3.05 Å
   Al: 4 O at 1.72–1.78 Å
   Co: 4 O at 1.92–1.96 Å
   O: 1 to 2 Al at 1.72–1.78 Å, 1 to 3 Ca at 2.31–3.05 Å, 0 to 1 Co at 1.92–1.96 Å